# Relaxed crystal structures (computed, from a machine-learned potential, ±1.2 kcal/mol per atom)

### Eu3Al2O7
Space group I4/mmm (No. 139), 24 atoms in the conventional cell
Cell: a = 3.694 Å, c = 19.688 Å
Eu ×4; neighbours 9 O at 2.27–2.65 Å
Eu ×2; neighbours 12 O at 2.61–2.74 Å
Al ×4; neighbours 6 O at 1.85–2.14 Å
O ×8; neighbours 2 Al at 1.85 Å, 4 Eu at 2.41–2.74 Å
O ×4; neighbours 1 Al at 2.14 Å, 5 Eu at 2.27–2.65 Å
O ×2; neighbours 2 Al at 1.86 Å, 4 Eu at 2.61 Å
Volume 134.4 Å³ per formula unit, formation energy −967 kcal/mol
Same arrangement of atoms: K3Mg2Cl7, Sr3Ir2O7, Sr3Ru2O7, Sr3V2O7

### Eu2Al42O65
Space group P1 (No. 1), 109 atoms in the conventional cell
Cell: a = 5.605 Å, b = 10.931 Å, c = 19.242 Å, α = 74.52 °, β = 81.67 °, γ = 75.22 °
Eu: neighbours 6 to 8 O at 2.23–3.09 Å
Al: neighbours 3 to 6 O at 1.65–2.22 Å
O: neighbours 2 to 4 Al at 1.65–2.22 Å, 0 to 2 Eu at 2.23–3.09 Å
Volume 1094.8 Å³ per formula unit, formation energy −8428 kcal/mol

### Pb2EuAl3O8
Space group Pn-3m (No. 224), 56 atoms in the conventional cell
Cell: a = 9.451 Å
Eu ×4; neighbours 8 O at 2.30–2.55 Å
Al ×12; neighbours 4 O at 1.73 Å
Pb ×8; neighbours 3 O at 2.32 Å
O ×8; neighbours 1 Eu at 2.30 Å, 3 Pb at 2.32 Å
O ×24; neighbours 2 Al at 1.73 Å, 1 Eu at 2.55 Å
Volume 211.0 Å³ per formula unit, formation energy −903 kcal/mol
Same arrangement of atoms: Pb2GdAl3O8, Pb2SmAl3O8, Pb2NdAl3O8

### Eu3Sc2Al3O12
Space group Ia-3d (No. 230), 160 atoms in the conventional cell
Cell: a = 12.413 Å
Eu ×24; neighbours 8 O at 2.38–2.48 Å
Sc ×16; neighbours 6 O at 2.09 Å
Al ×24; neighbours 4 O at 1.77 Å
O ×96; neighbours 1 Al at 1.77 Å, 1 Sc at 2.09 Å, 2 Eu at 2.38–2.48 Å
Volume 239.1 Å³ per formula unit, formation energy −1688 kcal/mol
Same arrangement of atoms: Mg2Lu3Si3O12, Na3Co2Ge3O12, Ca3Cu2Si3O12, Li3Cr2P3O12

### SrEu2Al2O7
Space group I4/mmm (No. 139), 24 atoms in the conventional cell
Cell: a = 3.693 Å, c = 19.756 Å
Sr ×2; neighbours 12 O at 2.61–2.76 Å
Eu ×4; neighbours 9 O at 2.27–2.65 Å
Al ×4; neighbours 6 O at 1.85–2.17 Å
O ×2; neighbours 2 Al at 1.85 Å, 4 Sr at 2.61 Å
O ×8; neighbours 2 Al at 1.86 Å, 2 Eu at 2.40 Å, 2 Sr at 2.76 Å
O ×4; neighbours 1 Al at 2.17 Å, 5 Eu at 2.27–2.65 Å
Volume 134.7 Å³ per formula unit, formation energy −966 kcal/mol
Same arrangement of atoms: SrHo2Al2O7, BaEu2Mn2O7, BaLa2Fe2O7, BaNd2Mn2O7

### EuPd2Al3
Space group P6/mmm (No. 191), 18 atoms in the conventional cell
Cell: a = 9.439 Å, c = 4.241 Å
Eu ×2; neighbours 6 Pd at 3.23 Å, 12 Al at 3.30–3.45 Å, 2 Eu at 4.24 Å
Eu ×1; neighbours 6 Pd at 3.02 Å, 12 Al at 3.56 Å, 2 Eu at 4.24 Å
Al ×6; neighbours 4 Pd at 2.61 Å, 4 Al at 2.82–2.86 Å, 4 Eu at 3.30–3.56 Å
Al ×3; neighbours 4 Pd at 2.59 Å, 4 Al at 2.82 Å, 4 Eu at 3.45 Å
Pd ×6; neighbours 6 Al at 2.59–2.61 Å, 3 Eu at 3.02–3.23 Å, 2 Pd at 3.02 Å
Volume 109.1 Å³ per formula unit, formation energy −108 kcal/mol
Same arrangement of atoms: HoNi2Al3, TbNi2Al3, TmNi2Al3, YNi2Al3

### EuAl2S4
Space group Cccm (No. 66), 28 atoms in the conventional cell
Cell: a = 5.909 Å, b = 10.344 Å, c = 10.387 Å
Eu ×4 at 0.0000 0.0000 0.7500; neighbours 8 S at 3.07–3.11 Å
Al ×8 at 0.5012 0.2384 0.5000; neighbours 4 S at 2.23–2.28 Å
S ×8 at 0.2669 0.4136 0.5000; neighbours 2 Al at 2.23–2.28 Å, 2 Eu at 3.07 Å
S ×8 at 0.2500 0.2500 0.8359; neighbours 2 Al at 2.25 Å, 2 Eu at 3.11 Å
Volume 158.7 Å³ per formula unit, formation energy -280 kcal/mol

### EuAl2Se4
Space group Cccm (No. 66), 28 atoms in the conventional cell
Cell: a = 6.185 Å, b = 10.787 Å, c = 10.825 Å
Eu ×4 at 0.0000 0.5000 0.7500; neighbours 8 Se at 3.20–3.23 Å
Al ×8 at 0.0013 0.2399 0.5000; neighbours 4 Se at 2.37–2.42 Å
Se ×8 at 0.7648 0.4181 0.5000; neighbours 2 Al at 2.37–2.42 Å, 2 Eu at 3.20 Å
Se ×8 at 0.7500 0.2500 0.8313; neighbours 2 Al at 2.39 Å, 2 Eu at 3.23 Å
Volume 180.6 Å³ per formula unit, formation energy -243 kcal/mol

### EuAl3Si
Space group I4mm (No. 107), 10 atoms in the conventional cell
Cell: a = 4.321 Å, c = 10.759 Å
Eu ×2 at 0.5000 0.5000 0.4957; neighbours 4 Si at 3.28 Å, 12 Al at 3.32–3.50 Å, 4 Eu at 4.32 Å
Al ×4 at 0.0000 0.5000 0.2521; neighbours 2 Si at 2.59 Å, 2 Al at 2.61 Å, 4 Eu at 3.40–3.50 Å
Al ×2 at 0.5000 0.5000 0.1158; neighbours 1 Si at 2.49 Å, 4 Al at 2.61 Å, 4 Eu at 3.32 Å
Si ×2 at 0.0000 0.0000 0.3843; neighbours 5 Al at 2.49–2.59 Å, 4 Eu at 3.28 Å
Volume 100.4 Å³ per formula unit, formation energy -36 kcal/mol

### EuV2Al20
Space group Fd-3m (No. 227), 184 atoms in the conventional cell, origin choice 2
Cell: a = 14.485 Å
Eu ×8 at 0.3750 0.3750 0.8750; neighbours 16 Al at 3.14–3.20 Å
Al ×96 at 0.6745 0.8089 0.8089; neighbours 8 Al at 2.70–2.92 Å, 1 V at 2.80 Å, 1 Eu at 3.20 Å
Al ×48 at 0.6250 0.4867 0.6250; neighbours 2 V at 2.57 Å, 10 Al at 2.70–2.84 Å
Al ×16 at 0.2500 0.7500 0.5000; neighbours 2 Eu at 3.14 Å
V ×16 at 0.2500 0.2500 0.5000; neighbours 12 Al at 2.57–2.80 Å
Volume 379.9 Å³ per formula unit, formation energy -108 kcal/mol
Same arrangement of atoms: LaTi2Al20, CeCr2Al20, YCr2Al20, ThV2Al20

### EuYAl4
Space group F-43m (No. 216), 24 atoms in the conventional cell
Cell: a = 7.941 Å
Eu ×4 at 0.5000 0.5000 0.5000; neighbours 12 Al at 3.29 Å, 4 Y at 3.44 Å
Y ×4 at 0.2500 0.2500 0.7500; neighbours 12 Al at 3.29 Å, 4 Eu at 3.44 Å
Al ×16 at 0.1249 0.6249 0.6249; neighbours 6 Al at 2.80 Å, 3 Y at 3.29 Å, 3 Eu at 3.29 Å
Volume 125.2 Å³ per formula unit, formation energy -64 kcal/mol
Same arrangement of atoms: TbNdCo4, TbNi4Au, UNi4Sn, DyHoAl4

### EuZn2Al2
Space group I4/mmm (No. 139), 10 atoms in the conventional cell
Cell: a = 4.201 Å, c = 11.288 Å
Eu ×2 at 0.5000 0.5000 0.5000; neighbours 8 Zn at 3.22 Å, 8 Al at 3.52 Å, 4 Eu at 4.20 Å
Al ×4 at 0.5000 0.0000 0.7500; neighbours 4 Zn at 2.62 Å, 4 Al at 2.97 Å, 4 Eu at 3.52 Å
Zn ×4 at 0.0000 0.0000 0.6112; neighbours 1 Zn at 2.51 Å, 4 Al at 2.62 Å, 4 Eu at 3.22 Å
Volume 99.6 Å³ per formula unit, formation energy -38 kcal/mol
Same arrangement of atoms: PrZn2Ga2, CaAl2Ga2, EuZn2Ga2, ThMn2Si2

### AlF3
Space group P4/mbm (No. 127), 40 atoms in the conventional cell
Cell: a = 11.433 Å, c = 3.578 Å
Al ×8 at 0.2080 0.9242 0.0000; neighbours 6 F at 1.78–1.82 Å
Al ×2 at 0.0000 0.5000 0.0000; neighbours 6 F at 1.78 Å
F ×8 at 0.8446 0.5002 0.0000; neighbours 2 Al at 1.78 Å
F ×8 at 0.0672 0.8588 0.0000; neighbours 2 Al at 1.78–1.80 Å
F ×8 at 0.2916 0.4229 0.5000; neighbours 2 Al at 1.79 Å
F ×4 at 0.7153 0.2153 0.0000; neighbours 2 Al at 1.82 Å
F ×2 at 0.5000 0.0000 0.5000; neighbours 2 Al at 1.79 Å
Volume 46.8 Å³ per formula unit, formation energy -361 kcal/mol

### AlF3
Space group Cmmm (No. 65), 16 atoms in the conventional cell
Cell: a = 5.231 Å, b = 10.437 Å, c = 3.578 Å
Al ×4 at 0.0000 0.1345 0.5000; neighbours 6 F at 1.78–1.82 Å
F ×4 at 0.2500 0.2500 0.5000; neighbours 2 Al at 1.78 Å
F ×4 at 0.5000 0.3621 0.0000; neighbours 2 Al at 1.79 Å
F ×4 at 0.7799 0.0000 0.5000; neighbours 2 Al at 1.82 Å
Volume 48.8 Å³ per formula unit, formation energy -357 kcal/mol